# Crystal structures (calculated, ±5 kJ/mol per atom)

### Mg2SmY
Space group Fm-3m (No. 225), 16 atoms in the conventional cell
Cell: a = 7.614 Å
Sm ×4 at 0.5000 0.0000 0.5000; neighbours 8 Mg at 3.30 Å, 6 Y at 3.81 Å
Y ×4 at 0.5000 0.5000 0.5000; neighbours 8 Mg at 3.30 Å, 6 Sm at 3.81 Å
Mg ×8 at 0.2500 0.2500 0.7500; neighbours 4 Y at 3.30 Å, 4 Sm at 3.30 Å
Volume 110.3 Å³ per formula unit, formation energy −43 kJ/mol
Same arrangement of atoms: YbCeCd2, LaYbTl2, CaCeZn2, Be2PtAu

### MgSn2
Space group Cmmm (No. 65), 6 atoms in the conventional cell
Cell: a = 3.388 Å, b = 13.651 Å, c = 3.184 Å
Mg ×2 at 0.0000 0.0000 0.0000; neighbours 8 Sn at 3.12 Å, 4 Mg at 3.18–3.39 Å
Sn ×4 at 0.5000 0.8472 0.5000; neighbours 4 Mg at 3.12 Å, 6 Sn at 3.15–3.39 Å
Volume 73.6 Å³ per formula unit, formation energy −19 kJ/mol